Relaxed crystal structures (computed, ±0.03 eV/atom)

### La2Br2O
Space group P-3m1 (No. 164), 5 atoms in the conventional cell
Cell: a = 3.862 Å, c = 9.827 Å
La ×2 at 0.6667 0.3333 0.1351
Br ×2 at 0.6667 0.3333 0.6595
O ×1 at 0.0000 0.0000 0.0000
Volume 127.0 Å³ per formula unit, formation energy -2.411 eV/atom

### Rb2LaTa6Br15O3
Space group P-31c (No. 163), 54 atoms in the conventional cell
Cell: a = 9.453 Å, c = 17.610 Å
Rb ×4 at 0.6667 0.3333 0.5445
La ×2 at 0.3333 0.6667 0.7500
Ta ×12 at 0.1734 0.1901 0.6844
Br ×6 at 0.4297 0.2148 0.7500
Br ×12 at 0.9800 0.2050 0.5833
Br ×12 at 0.3987 0.4708 0.6133
O ×6 at 0.6367 0.8184 0.7500
Volume 681.4 Å³ per formula unit, formation energy -1.685 eV/atom

### La2PBr2
Space group P-3m1 (No. 164), 5 atoms in the conventional cell
Cell: a = 4.231 Å, c = 9.977 Å
La ×2 at 0.3333 0.6667 0.3368
P ×1 at 0.0000 0.0000 0.5000
Br ×2 at 0.6667 0.3333 0.1504
Volume 154.7 Å³ per formula unit, formation energy -2.022 eV/atom

Relaxed crystal structure (±3 kJ/mol per atom)

La3RuBr3
Space group I4_132 (No. 214), 56 atoms in the conventional cell
Cell: a = 12.040 Å
La ×24 at 0.3613 0.8750 0.3887; neighbours 4 Br at 3.14–3.19 Å
Ru ×8 at 0.8750 0.3750 0.1250
Br ×24 at 0.6250 0.8841 0.3659; neighbours 4 La at 3.14–3.19 Å
Volume 218.2 Å³ per formula unit, formation energy −956 kJ/mol
Same arrangement of atoms: La3IrI3, Pr3RhBr3, Pr3IrBr3, Pr3PtI3